# Crystal structure (computed, machine-learned potential, ±5 kJ/mol per atom)

### CaMg
Space group Cmmm (No. 65), 12 atoms in the conventional cell
Cell: a = 3.986 Å, b = 16.894 Å, c = 5.609 Å
Ca ×2; neighbours 8 Mg at 3.44–3.60 Å, 6 Ca at 3.88–3.99 Å
Ca ×4; neighbours 8 Mg at 3.34–3.94 Å, 6 Ca at 3.68–3.99 Å
Mg ×4; neighbours 2 Mg at 3.15 Å, 8 Ca at 3.46–3.94 Å
Mg ×2; neighbours 8 Ca at 3.34–3.44 Å
Volume 63.0 Å³ per formula unit, formation energy −8 kJ/mol